Crystal structure (computed, from a machine-learned potential, ±3 kJ/mol per atom)

### Li4Fe4Ti2V3O18
Space group Pbam (No. 55), 62 atoms in the conventional cell
Cell: a = 9.017 Å, b = 24.745 Å, c = 2.897 Å
Li ×4 at 0.6952 0.4933 0.0000
Li ×4 at 0.6752 0.6804 0.0000
Ti ×4 at 0.4810 0.5981 0.0000
V ×2 at 0.5000 0.0000 0.0000
V ×4 at 0.6772 0.3106 0.5000
Fe ×4 at 0.4803 0.8044 0.0000
Fe ×4 at 0.6609 0.0857 0.5000
O ×4 at 0.4869 0.9249 0.0000
O ×4 at 0.5721 0.4466 0.5000
O ×4 at 0.5264 0.6550 0.5000
O ×4 at 0.6425 0.1655 0.5000
O ×4 at 0.6120 0.2641 0.0000
O ×4 at 0.6485 0.0021 0.5000
O ×4 at 0.6287 0.7919 0.5000
O ×4 at 0.7038 0.3612 0.0000
O ×4 at 0.6887 0.5816 0.0000
Volume 323.2 Å³ per formula unit, formation energy -6890 kJ/mol

---

Crystal structures (±0.03 eV per atom)

### Li4Fe3Ti3W2O16
Space group P1 (No. 1), 28 atoms in the conventional cell
Cell: a = 5.875 Å, b = 5.933 Å, c = 9.640 Å, α = 88.85 °, β = 89.80 °, γ = 60.58 °
Li ×1 at 0.6619 0.6757 0.9030; neighbours 4 O at 1.90–1.98 Å
Li ×1 at 0.9975 0.0072 0.9841; neighbours 4 O at 1.80–2.05 Å
Li ×1 at 0.0114 0.9858 0.4921; neighbours 4 O at 1.80–1.99 Å
Li ×1 at 0.3257 0.3343 0.4077; neighbours 4 O at 1.95–2.07 Å
Ti ×1 at 0.8335 0.8328 0.2161; neighbours 6 O at 1.92–2.04 Å
Ti ×1 at 0.3461 0.8078 0.2167; neighbours 6 O at 1.87–2.22 Å, 1 Fe at 2.77 Å
Ti ×1 at 0.1635 0.6513 0.7230; neighbours 6 O at 1.88–2.16 Å
Fe ×1 at 0.8177 0.3508 0.2105; neighbours 6 O at 2.05–2.15 Å, 1 Ti at 2.77 Å
Fe ×1 at 0.6604 0.1639 0.7129; neighbours 6 O at 1.95–2.26 Å
Fe ×1 at 0.1872 0.1537 0.7101; neighbours 6 O at 1.95–2.24 Å
W ×1 at 0.6742 0.6533 0.4915; neighbours 6 O at 1.80–2.11 Å
W ×1 at 0.3402 0.3165 0.9857; neighbours 6 O at 1.87–2.19 Å
O ×1 at 0.8445 0.8095 0.5919; neighbours 1 W at 1.94 Å, 1 Li at 1.99 Å, 1 Ti at 2.06 Å, 1 Fe at 2.19 Å
O ×1 at 0.5218 0.9559 0.3406; neighbours 2 Ti at 2.01–2.05 Å, 1 Li at 2.07 Å, 1 W at 2.11 Å
O ×1 at 0.6514 0.7010 0.1051; neighbours 2 Ti at 1.92–1.94 Å, 1 Li at 1.96 Å, 1 Fe at 2.06 Å
O ×1 at 0.0072 0.9929 0.3050; neighbours 1 Li at 1.80 Å, 2 Ti at 1.92–1.94 Å, 1 Fe at 2.05 Å
O ×1 at 0.0062 0.9893 0.7983; neighbours 1 Li at 1.80 Å, 1 Ti at 1.91 Å, 2 Fe at 1.95 Å
O ×1 at 0.3511 0.8107 0.5916; neighbours 1 W at 1.92 Å, 1 Li at 1.98 Å, 1 Fe at 2.13 Å, 1 Ti at 2.16 Å
O ×1 at 0.9579 0.5377 0.3398; neighbours 1 Ti at 1.92 Å, 1 Li at 1.99 Å, 1 W at 2.07 Å, 1 Fe at 2.10 Å
O ×1 at 0.4973 0.5350 0.3461; neighbours 1 Ti at 1.87 Å, 1 Li at 1.98 Å, 1 W at 2.07 Å, 1 Fe at 2.11 Å
O ×1 at 0.1649 0.6739 0.1031; neighbours 2 Ti at 1.96–2.02 Å, 1 Li at 2.05 Å, 1 W at 2.19 Å
O ×1 at 0.8346 0.3367 0.5720; neighbours 1 W at 1.80 Å, 1 Li at 1.99 Å, 2 Fe at 2.22–2.24 Å
O ×1 at 0.4574 0.5031 0.8563; neighbours 1 Ti at 1.97 Å, 1 Li at 1.98 Å, 1 W at 1.99 Å, 1 Fe at 2.26 Å
O ×1 at 0.0316 0.4963 0.8480; neighbours 1 Ti at 1.88 Å, 1 Li at 1.97 Å, 1 W at 2.06 Å, 1 Fe at 2.24 Å
O ×1 at 0.3277 0.3517 0.6097; neighbours 1 Ti at 1.92 Å, 1 Li at 1.95 Å, 2 Fe at 1.97 Å
O ×1 at 0.6709 0.1614 0.0946; neighbours 1 W at 1.99 Å, 1 Li at 1.99 Å, 1 Ti at 2.04 Å, 1 Fe at 2.07 Å
O ×1 at 0.4835 0.0370 0.8600; neighbours 1 Li at 1.90 Å, 1 W at 1.91 Å, 2 Fe at 2.09 Å
O ×1 at 0.1734 0.1749 0.0924; neighbours 1 W at 1.87 Å, 1 Li at 2.05 Å, 1 Fe at 2.15 Å, 1 Ti at 2.22 Å
Volume 292.6 Å³ per formula unit, formation energy -66.68 eV per formula unit

---

### LiFeVO4
Space group Cmcm (No. 63), 28 atoms in the conventional cell
Cell: a = 5.688 Å, b = 8.584 Å, c = 6.203 Å
Li ×4 at 0.0000 0.3389 0.2500; neighbours 4 O at 1.92–2.07 Å
V ×4 at 0.0000 0.3534 0.7500; neighbours 4 O at 1.69–1.75 Å
Fe ×4 at 0.5000 0.5000 0.5000; neighbours 6 O at 2.07–2.15 Å
O ×8 at 0.0000 0.2401 0.5271; neighbours 1 V at 1.69 Å, 1 Li at 1.92 Å, 1 Fe at 2.07 Å
O ×8 at 0.7591 0.4800 0.7500; neighbours 1 V at 1.75 Å, 1 Li at 2.07 Å, 2 Fe at 2.15 Å
Volume 75.7 Å³ per formula unit, formation energy -15.39 eV per formula unit

---

### Li9Fe7V12O48
Space group P1 (No. 1), 76 atoms in the conventional cell
Cell: a = 4.986 Å, b = 10.017 Å, c = 16.844 Å, α = 90.23 °, β = 90.51 °, γ = 90.45 °
Li: neighbours 5 to 6 O at 1.97–2.37 Å
V: neighbours 4 to 5 O at 1.61–2.73 Å
Fe: neighbours 6 O at 1.79–2.14 Å
O: neighbours 1 to 2 V at 1.61–2.73 Å, 0 to 2 Fe at 1.79–2.14 Å, 0 to 2 Li at 1.97–2.37 Å
Volume 841.3 Å³ per formula unit, formation energy -158.16 eV per formula unit

---

### Li4Fe2V5O12
Space group P2_1 (No. 4), 46 atoms in the conventional cell
Cell: a = 5.053 Å, b = 8.796 Å, c = 9.664 Å, β = 100.79 °
Li ×2 at 0.4902 0.9181 0.7414; neighbours 6 O at 1.99–2.21 Å
Li ×2 at 0.0174 0.9203 0.2584; neighbours 6 O at 2.01–2.24 Å
Li ×2 at 0.7410 0.5815 0.5031; neighbours 6 O at 1.98–2.19 Å
Li ×2 at 0.9999 0.5852 0.2567; neighbours 6 O at 2.05–2.15 Å
V ×2 at 0.2452 0.9175 0.0028; neighbours 6 O at 1.98–2.07 Å, 1 V at 2.85 Å
V ×2 at 0.7482 0.9309 0.4918; neighbours 6 O at 1.94–2.09 Å, 1 V at 2.84 Å
V ×2 at 0.5108 0.7490 0.2581; neighbours 6 O at 1.94–2.12 Å, 1 V at 2.84 Å
V ×2 at 0.2653 0.5772 0.9997; neighbours 6 O at 1.97–2.08 Å, 1 V at 2.85 Å
V ×2 at 0.9841 0.7440 0.7416; neighbours 6 O at 1.94–2.12 Å
Fe ×2 at 0.2554 0.7510 0.5069; neighbours 6 O at 2.00–2.13 Å
Fe ×2 at 0.7378 0.7387 0.9921; neighbours 6 O at 2.02–2.22 Å
O ×2 at 0.3861 0.9073 0.3835; neighbours 2 V at 1.94–2.02 Å, 1 Fe at 2.01 Å, 2 Li at 2.03–2.06 Å
O ×2 at 0.6145 0.9019 0.1157; neighbours 3 V at 1.98–2.06 Å, 1 Fe at 2.04 Å, 1 Li at 2.24 Å
O ×2 at 0.3386 0.7512 0.8794; neighbours 3 V at 2.00–2.02 Å, 1 Fe at 2.11 Å, 1 Li at 2.21 Å
O ×2 at 0.6363 0.7706 0.6187; neighbours 2 V at 1.94–2.02 Å, 2 Li at 1.99–2.13 Å, 1 Fe at 2.03 Å
O ×2 at 0.1063 0.9101 0.6211; neighbours 2 V at 2.01–2.04 Å, 1 Fe at 2.01 Å, 3 Li at 2.07–2.16 Å
O ×2 at 0.8804 0.9137 0.8776; neighbours 3 V at 2.01–2.12 Å, 1 Fe at 2.10 Å, 2 Li at 2.15 Å
O ×2 at 0.8695 0.7610 0.3730; neighbours 2 V at 1.94–2.05 Å, 3 Li at 2.01–2.19 Å, 1 Fe at 2.13 Å
O ×2 at 0.3769 0.5959 0.3786; neighbours 2 V at 1.98–2.09 Å, 3 Li at 2.01–2.13 Å, 1 Fe at 2.01 Å
O ×2 at 0.6199 0.5760 0.1265; neighbours 3 V at 1.97–2.12 Å, 2 Li at 2.03–2.09 Å, 1 Fe at 2.09 Å
O ×2 at 0.1494 0.7457 0.1229; neighbours 3 V at 2.02–2.05 Å, 2 Li at 2.14–2.20 Å, 1 Fe at 2.22 Å
O ×2 at 0.8954 0.5779 0.8821; neighbours 3 V at 2.00–2.10 Å, 1 Fe at 2.02 Å, 1 Li at 2.05 Å
O ×2 at 0.1085 0.5911 0.6194; neighbours 2 V at 1.97–1.99 Å, 2 Li at 1.98–2.08 Å, 1 Fe at 2.00 Å
Volume 211.0 Å³ per formula unit, formation energy -52.87 eV per formula unit

---

### Li3FeV3O8
Space group R-3m (No. 166), 45 atoms in the conventional cell
Cell: a = 5.802 Å, c = 14.488 Å
Li ×9 at 0.8333 0.6667 0.1667; neighbours 6 O at 2.11–2.16 Å
V ×9 at 0.5000 0.0000 0.0000; neighbours 6 O at 1.97–2.02 Å
Fe ×3 at 0.0000 0.0000 0.0000; neighbours 6 O at 1.99 Å
O ×6 at 0.6667 0.3333 0.0785; neighbours 3 V at 2.02 Å, 3 Li at 2.11 Å
O ×18 at 0.1683 0.3366 0.0730; neighbours 2 V at 1.97 Å, 1 Fe at 1.99 Å, 2 Li at 2.16 Å
Volume 140.8 Å³ per formula unit, formation energy -34.79 eV per formula unit

---

### Li6Fe5VO12
Space group P-1 (No. 2), 24 atoms in the conventional cell
Cell: a = 5.037 Å, b = 5.038 Å, c = 9.992 Å, α = 85.11 °, β = 80.50 °, γ = 60.05 °
Li ×2 at 0.9206 0.3333 0.2438; neighbours 6 O at 2.11–2.19 Å
Li ×2 at 0.2558 0.6638 0.2439; neighbours 6 O at 2.11–2.20 Å
Li ×2 at 0.4134 0.0018 0.7562; neighbours 6 O at 2.11–2.19 Å
V ×1 at 0.0000 0.0000 0.0000; neighbours 6 O at 2.00 Å
Fe ×1 at 0.5000 0.0000 0.5000; neighbours 6 O at 2.02 Å
Fe ×2 at 0.3333 0.3336 0.0000; neighbours 6 O at 2.02 Å
Fe ×2 at 0.1669 0.6664 0.5000; neighbours 6 O at 2.02 Å
O ×2 at 0.1295 0.9991 0.6147; neighbours 3 Fe at 2.02 Å, 3 Li at 2.18–2.20 Å
O ×2 at 0.2933 0.9994 0.1130; neighbours 1 V at 2.00 Å, 2 Fe at 2.02 Å, 3 Li at 2.11 Å
O ×2 at 0.2045 0.3337 0.3849; neighbours 3 Fe at 2.02 Å, 3 Li at 2.17–2.19 Å
O ×2 at 0.5379 0.6669 0.3849; neighbours 3 Fe at 2.02 Å, 3 Li at 2.17–2.19 Å
O ×2 at 0.6329 0.3298 0.1130; neighbours 1 V at 2.00 Å, 2 Fe at 2.02 Å, 3 Li at 2.11 Å
O ×2 at 0.9633 0.6693 0.1130; neighbours 1 V at 2.00 Å, 2 Fe at 2.02 Å, 3 Li at 2.11 Å
Volume 216.7 Å³ per formula unit, formation energy -48.30 eV per formula unit